# Mixtures of solids and their lowest-energy products at 0 K (calculated)

YbF3 + VF5: no products of lower energy found

La2Se3 + Dy ⟶ DySe + 2 LaSe
Formation energies (eV): La2Se3 -11.515; Dy 0.000; DySe -4.103; LaSe -4.423.
ΔE = 1×(-4.103) + 2×(-4.423) − 1×(-11.515) − 1×(0.000) ≈ -1.43 ± 0.2 eV